Relaxed crystal structures (calculated, from a machine-learned potential, ±3 kJ/mol per atom)

RbNb3P3O15
Space group Pc (No. 7), 88 atoms in the conventional cell
Cell: a = 6.451 Å, b = 14.731 Å, c = 14.746 Å, β = 115.22 °
Rb ×2 at 0.0938 0.9217 0.5066; neighbours 12 O at 2.94–3.65 Å
Rb ×2 at 0.9231 0.4234 0.9868; neighbours 12 O at 2.97–3.68 Å
Nb ×2 at 0.4331 0.8619 0.9373; neighbours 6 O at 1.86–2.06 Å
Nb ×2 at 0.5675 0.6381 0.0640; neighbours 6 O at 1.85–2.06 Å
Nb ×2 at 0.6942 0.9749 0.1908; neighbours 6 O at 1.82–2.05 Å
Nb ×2 at 0.3057 0.5252 0.8098; neighbours 6 O at 1.82–2.05 Å
Nb ×2 at 0.3525 0.2750 0.8570; neighbours 6 O at 1.90–2.08 Å
Nb ×2 at 0.6437 0.2255 0.1394; neighbours 6 O at 1.85–2.10 Å
P ×2 at 0.2687 0.0463 0.7711; neighbours 4 O at 1.52–1.55 Å
P ×2 at 0.7301 0.4527 0.2288; neighbours 4 O at 1.52–1.55 Å
P ×2 at 0.8733 0.8699 0.8734; neighbours 4 O at 1.51–1.53 Å
P ×2 at 0.1250 0.6290 0.1258; neighbours 4 O at 1.50–1.53 Å
P ×2 at 0.2071 0.7449 0.7074; neighbours 4 O at 1.51–1.54 Å
P ×2 at 0.7938 0.7550 0.2943; neighbours 4 O at 1.52 Å
O ×2 at 0.5026 0.2484 0.0030; neighbours 2 Nb at 1.85–1.99 Å, 1 Rb at 3.65 Å
O ×2 at 0.7689 0.8558 0.2684; neighbours 1 P at 1.52 Å, 1 Nb at 2.04 Å, 1 Rb at 3.38 Å
O ×2 at 0.2280 0.6438 0.7298; neighbours 1 P at 1.52 Å, 1 Nb at 2.05 Å, 1 Rb at 3.42 Å
O ×2 at 0.7393 0.8639 0.9377; neighbours 1 P at 1.53 Å, 1 Nb at 1.97 Å
O ×2 at 0.8686 0.6356 0.0560; neighbours 1 P at 1.53 Å, 1 Nb at 2.00 Å, 1 Rb at 3.35 Å
O ×2 at 0.1296 0.1372 0.4432; neighbours 1 P at 1.53 Å, 1 Nb at 2.00 Å, 1 Rb at 3.34 Å
O ×2 at 0.2590 0.3654 0.5616; neighbours 1 P at 1.53 Å, 1 Nb at 1.98 Å, 1 Rb at 3.68 Å
O ×2 at 0.3471 0.9830 0.8609; neighbours 1 P at 1.52 Å, 1 Nb at 2.06 Å, 1 Rb at 3.50 Å
O ×2 at 0.6503 0.5159 0.1390; neighbours 1 P at 1.52 Å, 1 Nb at 2.06 Å, 1 Rb at 3.65 Å
O ×2 at 0.2933 0.8026 0.8010; neighbours 1 P at 1.51 Å, 1 Nb at 2.02 Å
O ×2 at 0.7089 0.6953 0.2015; neighbours 1 P at 1.52 Å, 1 Nb at 2.02 Å
O ×2 at 0.0131 0.9703 0.2009; neighbours 1 P at 1.55 Å, 1 Nb at 2.00 Å, 1 Rb at 3.51 Å
O ×2 at 0.6022 0.5283 0.7942; neighbours 1 P at 1.54 Å, 1 Nb at 2.02 Å, 1 Rb at 3.12 Å
O ×2 at 0.3970 0.0269 0.7059; neighbours 1 P at 1.54 Å, 1 Nb at 2.02 Å, 1 Rb at 3.16 Å
O ×2 at 0.9852 0.4695 0.2990; neighbours 1 P at 1.55 Å, 1 Nb at 2.01 Å, 1 Rb at 3.36 Å
O ×2 at 0.6335 0.0968 0.1348; neighbours 2 Nb at 1.90–1.95 Å, 1 Rb at 3.19 Å
O ×2 at 0.3636 0.4038 0.8649; neighbours 2 Nb at 1.90–1.93 Å, 1 Rb at 3.29 Å
O ×2 at 0.5013 0.7500 0.0017; neighbours 2 Nb at 1.85 Å
O ×2 at 0.3074 0.1425 0.8116; neighbours 1 P at 1.52 Å, 1 Nb at 2.04 Å
O ×2 at 0.6915 0.3562 0.1884; neighbours 1 P at 1.52 Å, 1 Nb at 2.03 Å
O ×2 at 0.5598 0.9249 0.0661; neighbours 2 Nb at 1.82–1.95 Å, 1 Rb at 3.56 Å
O ×2 at 0.4383 0.5761 0.9342; neighbours 2 Nb at 1.82–1.96 Å, 1 Rb at 3.66 Å
O ×2 at 0.3359 0.7691 0.6442; neighbours 1 P at 1.53 Å, 1 Nb at 2.02 Å, 1 Rb at 2.99 Å
O ×2 at 0.0446 0.7339 0.3635; neighbours 1 P at 1.53 Å, 1 Nb at 2.03 Å, 2 Rb at 3.24–3.41 Å
O ×2 at 0.9558 0.2320 0.1396; neighbours 1 P at 1.54 Å, 1 Nb at 2.01 Å, 2 Rb at 3.36–3.56 Å
O ×2 at 0.6674 0.2680 0.8584; neighbours 1 P at 1.53 Å, 1 Nb at 2.03 Å, 1 Rb at 2.98 Å
O ×2 at 0.8347 0.0340 0.3297; neighbours 1 P at 1.53 Å, 1 Nb at 2.05 Å, 1 Rb at 2.94 Å
O ×2 at 0.1646 0.4665 0.6706; neighbours 1 P at 1.53 Å, 1 Nb at 2.05 Å, 1 Rb at 2.97 Å
O ×2 at 0.8003 0.7961 0.7953; neighbours 1 P at 1.51 Å, 1 Nb at 2.10 Å
O ×2 at 0.1968 0.7037 0.2028; neighbours 1 P at 1.50 Å, 1 Nb at 2.08 Å
Volume 316.9 Å³ per formula unit, formation energy -5742 kJ/mol

RbNbP2O8
Space group P2_1/c (No. 14), 48 atoms in the conventional cell
Cell: a = 5.169 Å, b = 11.939 Å, c = 12.859 Å, β = 113.38 °
Rb ×4 at 0.6947 0.3707 0.9571; neighbours 10 O at 2.75–3.69 Å
Nb ×4 at 0.9158 0.1129 0.1743; neighbours 6 O at 1.72–2.24 Å
P ×4 at 0.6193 0.4317 0.3688; neighbours 4 O at 1.48–1.60 Å
P ×4 at 0.3997 0.3001 0.1606; neighbours 4 O at 1.47–1.61 Å
O ×4 at 0.5738 0.2896 0.6324; neighbours 1 P at 1.53 Å, 1 Nb at 2.00 Å, 1 Rb at 3.20 Å
O ×4 at 0.0295 0.3758 0.8188; neighbours 1 Nb at 1.72 Å, 2 Rb at 2.93–3.18 Å
O ×4 at 0.3624 0.4043 0.0947; neighbours 1 P at 1.47 Å, 3 Rb at 2.75–3.22 Å
O ×4 at 0.6729 0.5243 0.6518; neighbours 1 P at 1.52 Å, 1 Nb at 2.01 Å
O ×4 at 0.7848 0.1064 0.9865; neighbours 1 P at 1.48 Å, 1 Nb at 2.24 Å, 1 Rb at 3.19 Å
O ×4 at 0.2326 0.4850 0.6783; neighbours 1 P at 1.52 Å, 1 Nb at 2.00 Å, 1 Rb at 3.69 Å
O ×4 at 0.1227 0.2519 0.6524; neighbours 1 P at 1.52 Å, 1 Nb at 2.02 Å, 1 Rb at 2.99 Å
O ×4 at 0.5746 0.3208 0.2941; neighbours 2 P at 1.60 Å, 1 Rb at 3.00 Å
Volume 182.1 Å³ per formula unit, formation energy -3084 kJ/mol

YNbP2SO12
Space group Cc (No. 9), 68 atoms in the conventional cell
Cell: a = 15.205 Å, b = 8.922 Å, c = 9.056 Å, β = 125.07 °
Y ×4 at 0.8766 0.7540 0.3604; neighbours 6 O at 2.16–2.25 Å
Nb ×4 at 0.1116 0.2402 0.6481; neighbours 6 O at 1.88–2.15 Å
P ×4 at 0.5132 0.5308 0.2766; neighbours 4 O at 1.48–1.58 Å
P ×4 at 0.3519 0.1261 0.9678; neighbours 4 O at 1.48–1.58 Å
S ×4 at 0.1321 0.5789 0.5022; neighbours 4 O at 1.44–1.49 Å
O ×4 at 0.9298 0.9487 0.2807; neighbours 1 P at 1.48 Å, 1 Y at 2.21 Å
O ×4 at 0.0269 0.6331 0.4389; neighbours 1 S at 1.44 Å, 1 Y at 2.24 Å
O ×4 at 0.8307 0.6642 0.1040; neighbours 1 P at 1.48 Å, 1 Y at 2.16 Å
O ×4 at 0.0893 0.0843 0.7687; neighbours 1 P at 1.58 Å, 1 Nb at 1.92 Å
O ×4 at 0.9636 0.3076 0.5244; neighbours 1 P at 1.58 Å, 1 Nb at 1.95 Å
O ×4 at 0.1537 0.3915 0.8648; neighbours 1 S at 1.48 Å, 1 Nb at 2.15 Å
O ×4 at 0.4728 0.3556 0.6309; neighbours 1 P at 1.49 Å, 1 Y at 2.20 Å
O ×4 at 0.8462 0.5377 0.4307; neighbours 1 P at 1.49 Å, 1 Y at 2.16 Å
O ×4 at 0.7126 0.8557 0.1760; neighbours 1 S at 1.45 Å, 1 Y at 2.25 Å
O ×4 at 0.5892 0.6133 0.4632; neighbours 1 P at 1.58 Å, 1 Nb at 1.88 Å
O ×4 at 0.1361 0.4130 0.5250; neighbours 1 S at 1.49 Å, 1 Nb at 2.06 Å
O ×4 at 0.2647 0.2085 0.7876; neighbours 1 P at 1.57 Å, 1 Nb at 1.93 Å
Volume 251.4 Å³ per formula unit, formation energy -4293 kJ/mol

Y3NbP2S4O24
Space group P1 (No. 1), 102 atoms in the conventional cell
Cell: a = 8.964 Å, b = 8.966 Å, c = 23.148 Å, α = 89.99 °, β = 89.88 °, γ = 60.08 °
Y: neighbours 6 O at 2.14–2.30 Å
Nb: neighbours 6 O at 1.83–2.07 Å
P: neighbours 4 O at 1.48–1.64 Å
S: neighbours 4 O at 1.45–1.52 Å
O: neighbours 0 to 1 S at 1.45–1.52 Å, 0 to 1 Y at 2.14–2.30 Å, 0 to 1 P at 1.48–1.64 Å, 0 to 1 Nb at 1.83–2.07 Å
Volume 537.4 Å³ per formula unit, formation energy -8269 kJ/mol

Relaxed crystal structures (±0.7 kcal/mol per atom)

Nb3SbP6O24
Space group Pc (No. 7), 68 atoms in the conventional cell
Cell: a = 8.557 Å, b = 8.900 Å, c = 14.770 Å, β = 124.21 °
Nb ×2 at 0.6358 0.2718 0.8848; neighbours 6 O at 1.93–1.98 Å
Nb ×2 at 0.8621 0.7061 0.1161; neighbours 6 O at 1.92–1.98 Å
Nb ×2 at 0.1350 0.2213 0.3829; neighbours 6 O at 1.93–1.97 Å
Sb ×2 at 0.3681 0.7760 0.6218; neighbours 6 O at 2.10–2.37 Å
P ×2 at 0.5458 0.9849 0.0002; neighbours 4 O at 1.49–1.55 Å
P ×2 at 0.4557 0.4999 0.4866; neighbours 4 O at 1.50–1.54 Å
P ×2 at 0.2538 0.1566 0.6470; neighbours 4 O at 1.48–1.55 Å
P ×2 at 0.7633 0.6145 0.8661; neighbours 4 O at 1.49–1.55 Å
P ×2 at 0.0129 0.3585 0.1433; neighbours 4 O at 1.50–1.54 Å
P ×2 at 0.9708 0.8628 0.3574; neighbours 4 O at 1.50–1.54 Å
O ×2 at 0.8167 0.1422 0.8806; neighbours 1 P at 1.54 Å, 1 Nb at 1.96 Å
O ×2 at 0.1634 0.6239 0.6215; neighbours 1 P at 1.50 Å, 1 Sb at 2.21 Å
O ×2 at 0.9063 0.3327 0.3404; neighbours 1 P at 1.54 Å, 1 Nb at 1.96 Å
O ×2 at 0.1094 0.7811 0.1686; neighbours 1 P at 1.54 Å, 1 Nb at 1.92 Å
O ×2 at 0.5504 0.9450 0.5931; neighbours 1 P at 1.49 Å, 1 Sb at 2.37 Å
O ×2 at 0.4805 0.4153 0.9046; neighbours 1 P at 1.54 Å, 1 Nb at 1.98 Å
O ×2 at 0.6137 0.6170 0.0488; neighbours 1 P at 1.54 Å, 1 Nb at 1.94 Å
O ×2 at 0.3698 0.1168 0.4303; neighbours 1 P at 1.55 Å, 1 Nb at 1.95 Å
O ×2 at 0.4417 0.2388 0.7308; neighbours 1 P at 1.55 Å, 1 Nb at 1.94 Å
O ×2 at 0.5787 0.6933 0.7995; neighbours 1 P at 1.49 Å, 1 Sb at 2.31 Å
O ×2 at 0.0717 0.2439 0.2357; neighbours 1 P at 1.54 Å, 1 Nb at 1.93 Å
O ×2 at 0.8897 0.7791 0.2481; neighbours 1 P at 1.54 Å, 1 Nb at 1.94 Å
O ×2 at 0.1966 0.2064 0.5325; neighbours 1 P at 1.54 Å, 1 Nb at 1.97 Å
O ×2 at 0.8586 0.6425 0.9890; neighbours 1 P at 1.54 Å, 1 Nb at 1.95 Å
O ×2 at 0.8270 0.3003 0.0422; neighbours 1 P at 1.54 Å, 1 Nb at 1.97 Å
O ×2 at 0.1526 0.7915 0.4455; neighbours 1 P at 1.50 Å, 1 Sb at 2.19 Å
O ×2 at 0.5369 0.1032 0.9202; neighbours 1 P at 1.55 Å, 1 Nb at 1.93 Å
O ×2 at 0.4660 0.6012 0.5708; neighbours 1 P at 1.50 Å, 1 Sb at 2.10 Å
O ×2 at 0.2691 0.4139 0.4206; neighbours 1 P at 1.53 Å, 1 Nb at 1.96 Å
O ×2 at 0.7243 0.8905 0.0392; neighbours 1 P at 1.54 Å, 1 Nb at 1.97 Å
O ×2 at 0.2620 0.9913 0.6601; neighbours 1 P at 1.48 Å, 1 Sb at 2.32 Å
O ×2 at 0.7411 0.4416 0.8503; neighbours 1 P at 1.55 Å, 1 Nb at 1.97 Å
O ×2 at 0.9713 0.5070 0.1793; neighbours 1 P at 1.54 Å, 1 Nb at 1.98 Å
O ×2 at 0.9994 0.0291 0.3420; neighbours 1 P at 1.54 Å, 1 Nb at 1.96 Å
Volume 465.1 Å³ per formula unit, formation energy -1979 kcal/mol

SnNbP3O12
Space group R3c (No. 161), 102 atoms in the conventional cell
Cell: a = 8.638 Å, c = 22.232 Å
Nb ×6 at 0.3333 0.6667 0.3077; neighbours 6 O at 1.93–1.99 Å
Sn ×6 at 0.3333 0.6667 0.0222; neighbours 6 O at 1.99 Å
P ×18 at 0.2860 0.0029 0.2499; neighbours 4 O at 1.50–1.55 Å
O ×18 at 0.2075 0.0367 0.3055; neighbours 1 P at 1.51 Å, 1 Sn at 2.00 Å
O ×18 at 0.4693 0.3032 0.0279; neighbours 1 P at 1.53 Å, 1 Nb at 1.99 Å
O ×18 at 0.3531 0.4915 0.0751; neighbours 1 P at 1.50 Å, 1 Sn at 1.99 Å
O ×18 at 0.2968 0.8307 0.2594; neighbours 1 P at 1.55 Å, 1 Nb at 1.93 Å
Volume 239.4 Å³ per formula unit, formation energy -983 kcal/mol
Same arrangement of atoms: HfTaP3O12, HfNbP3O12, TiTaP3O12, TiSbP3O12

Ti5NbP6O24
Space group R3 (No. 146), 108 atoms in the conventional cell
Cell: a = 8.743 Å, c = 20.020 Å
Ti ×3 at 0.6667 0.3333 0.3286; neighbours 6 O at 2.14–2.20 Å, 1 Nb at 2.66 Å
Ti ×3 at 0.6667 0.3333 0.8315; neighbours 6 O at 2.10–2.13 Å, 2 Ti at 2.76–2.90 Å
Ti ×3 at 0.6667 0.3333 0.4746; neighbours 6 O at 1.95–2.07 Å
Ti ×3 at 0.6667 0.3333 0.6936; neighbours 6 O at 1.97–2.07 Å, 1 Ti at 2.76 Å
Ti ×3 at 0.6667 0.3333 0.9763; neighbours 6 O at 1.95–2.08 Å, 1 Ti at 2.90 Å
Nb ×3 at 0.6667 0.3333 0.1959; neighbours 6 O at 2.00–2.06 Å, 1 Ti at 2.66 Å
P ×9 at 0.0021 0.7050 0.7502; neighbours 4 O at 1.50–1.56 Å
P ×9 at 0.6189 0.6572 0.9159; neighbours 4 O at 1.50–1.57 Å
O ×9 at 0.6831 0.5362 0.6448; neighbours 1 P at 1.50 Å, 1 Ti at 1.97 Å
O ×9 at 0.1626 0.6802 0.7398; neighbours 1 P at 1.54 Å, 2 Ti at 2.07–2.20 Å
O ×9 at 0.0124 0.8071 0.8136; neighbours 1 P at 1.53 Å, 1 Nb at 2.00 Å
O ×9 at 0.8371 0.5189 0.7614; neighbours 1 P at 1.56 Å, 2 Ti at 2.07–2.10 Å
O ×9 at 0.5346 0.6728 0.8530; neighbours 1 P at 1.50 Å, 1 Ti at 1.95 Å
O ×9 at 0.8091 0.8198 0.9259; neighbours 1 P at 1.57 Å, 1 Nb at 2.06 Å, 1 Ti at 2.14 Å
O ×9 at 0.6455 0.4961 0.9058; neighbours 1 P at 1.55 Å, 2 Ti at 2.08–2.13 Å
O ×9 at 0.8690 0.5239 0.0226; neighbours 1 P at 1.50 Å, 1 Ti at 1.95 Å
Volume 441.7 Å³ per formula unit, formation energy -2288 kcal/mol
Same arrangement of atoms: CrTi5P6O24